# Crystal structures (computed, machine-learned potential, ±0.7 kcal/mol per atom)

Na5W14O42
Space group Cm (No. 8), 122 atoms in the conventional cell
Cell: a = 38.180 Å, b = 5.378 Å, c = 7.607 Å, β = 101.48 °
Na ×2 at 0.6434 0.5000 0.6446; neighbours 12 O at 2.44–2.97 Å
Na ×2 at 0.8584 0.0000 0.8594; neighbours 12 O at 2.46–2.97 Å
Na ×2 at 0.5717 0.0000 0.0683; neighbours 12 O at 2.40–2.94 Å
Na ×2 at 0.9297 0.5000 0.4258; neighbours 12 O at 2.40–2.96 Å
Na ×2 at 0.7153 0.0000 0.2141; neighbours 12 O at 2.47–2.97 Å
W ×2 at 0.7160 0.5000 0.9616; neighbours 6 O at 1.87–1.95 Å
W ×2 at 0.6432 0.0000 0.9016; neighbours 6 O at 1.87–1.97 Å
W ×2 at 0.5704 0.5000 0.8003; neighbours 6 O at 1.80–2.05 Å
W ×2 at 0.9293 0.0000 0.6614; neighbours 6 O at 1.81–2.03 Å
W ×2 at 0.8574 0.5000 0.6150; neighbours 6 O at 1.86–1.97 Å
W ×2 at 0.7868 0.0000 0.5334; neighbours 6 O at 1.90–1.93 Å
W ×2 at 0.9996 0.5000 0.7734; neighbours 6 O at 1.78–2.07 Å
W ×2 at 0.6439 0.0000 0.4024; neighbours 6 O at 1.86–1.98 Å
W ×2 at 0.7161 0.5000 0.4643; neighbours 6 O at 1.87–1.95 Å
W ×2 at 0.5721 0.5000 0.3040; neighbours 6 O at 1.81–2.03 Å
W ×2 at 0.5018 0.0000 0.2761; neighbours 6 O at 1.78–2.07 Å
W ×2 at 0.8579 0.5000 0.1176; neighbours 6 O at 1.86–1.97 Å
W ×2 at 0.9309 0.0000 0.1602; neighbours 6 O at 1.80–2.05 Å
W ×2 at 0.7868 0.0000 0.0336; neighbours 6 O at 1.90–1.93 Å
O ×4 at 0.6072 0.2516 0.8316; neighbours 2 W at 1.92 Å, 2 Na at 2.55–2.81 Å
O ×4 at 0.5365 0.7523 0.8167; neighbours 2 W at 1.90–1.92 Å, 1 Na at 2.49 Å
O ×4 at 0.6788 0.7518 0.9486; neighbours 2 W at 1.89–1.95 Å, 2 Na at 2.58–2.79 Å
O ×2 at 0.8533 0.5000 0.8547; neighbours 2 W at 1.86–1.97 Å, 2 Na at 2.70 Å
O ×2 at 0.5641 0.5000 0.5594; neighbours 2 W at 1.80–2.03 Å, 1 Na at 2.97 Å
O ×2 at 0.9378 0.0000 0.9332; neighbours 2 W at 1.80–2.03 Å, 1 Na at 2.97 Å
O ×2 at 0.7926 0.0000 0.7914; neighbours 2 W at 1.90–1.93 Å, 1 Na at 2.46 Å
O ×2 at 0.6491 0.0000 0.6503; neighbours 2 W at 1.86–1.97 Å, 2 Na at 2.70 Å
O ×2 at 0.7086 0.5000 0.7072; neighbours 2 W at 1.90–1.93 Å, 1 Na at 2.44 Å
O ×4 at 0.9651 0.2546 0.6842; neighbours 2 W at 1.89–1.92 Å, 1 Na at 2.52 Å
O ×4 at 0.8944 0.2478 0.6668; neighbours 2 W at 1.89–1.94 Å, 2 Na at 2.57–2.83 Å
O ×4 at 0.8231 0.2494 0.5558; neighbours 2 W at 1.87–1.91 Å, 1 Na at 2.78 Å
O ×4 at 0.7506 0.7517 0.5158; neighbours 2 W at 1.87–1.91 Å, 1 Na at 2.76 Å
O ×4 at 0.6791 0.7523 0.4084; neighbours 2 W at 1.88–1.95 Å, 2 Na at 2.58–2.81 Å
O ×4 at 0.5370 0.7550 0.2570; neighbours 2 W at 1.90 Å, 1 Na at 2.51 Å
O ×4 at 0.6077 0.7471 0.3827; neighbours 2 W at 1.91–1.93 Å, 2 Na at 2.55–2.85 Å
O ×2 at 0.8657 0.5000 0.3674; neighbours 2 W at 1.86–1.97 Å, 1 Na at 2.40 Å
O ×2 at 0.9232 0.0000 0.4194; neighbours 2 W at 1.81–2.05 Å, 2 Na at 2.70 Å
O ×2 at 0.7813 0.0000 0.2799; neighbours 2 W at 1.90–1.93 Å, 1 Na at 2.47 Å
O ×2 at 0.7200 0.5000 0.2186; neighbours 2 W at 1.90–1.93 Å, 2 Na at 2.69 Å
O ×2 at 0.5790 0.5000 0.0751; neighbours 2 W at 1.81–2.05 Å, 2 Na at 2.70 Å
O ×2 at 0.6359 0.0000 0.1373; neighbours 2 W at 1.87–1.98 Å, 2 Na at 2.40–2.97 Å
O ×2 at 0.5089 0.0000 0.5144; neighbours 2 W at 1.78–2.07 Å, 1 Na at 2.96 Å
O ×4 at 0.7505 0.2486 0.9842; neighbours 2 W at 1.87–1.91 Å, 1 Na at 2.76 Å
O ×4 at 0.8949 0.7522 0.1197; neighbours 2 W at 1.90–1.96 Å, 2 Na at 2.56–2.79 Å
O ×4 at 0.8234 0.2492 0.0904; neighbours 2 W at 1.87–1.92 Å, 1 Na at 2.76 Å
O ×4 at 0.9656 0.7482 0.2461; neighbours 2 W at 1.90 Å, 1 Na at 2.50 Å
O ×2 at 0.9932 0.5000 0.9986; neighbours 2 W at 1.78–2.07 Å, 1 Na at 2.94 Å
Volume 765.3 Å³ per formula unit, formation energy -3137 kcal/mol

---

Na17W19O57
Space group P-1 (No. 2), 93 atoms in the conventional cell
Cell: a = 8.625 Å, b = 8.625 Å, c = 16.365 Å, α = 83.95 °, β = 77.83 °, γ = 66.42 °
Na ×2 at 0.7618 0.1610 0.6846; neighbours 12 O at 2.71–2.75 Å
Na ×2 at 0.9715 0.6834 0.6322; neighbours 12 O at 2.71–2.75 Å
Na ×2 at 0.1847 0.2111 0.5792; neighbours 12 O at 2.70–2.74 Å
Na ×2 at 0.3961 0.7359 0.5276; neighbours 12 O at 2.71–2.75 Å
Na ×2 at 0.6565 0.8975 0.2114; neighbours 12 O at 2.71–2.75 Å
Na ×2 at 0.8650 0.4209 0.1592; neighbours 12 O at 2.70–2.76 Å
Na ×2 at 0.0797 0.9473 0.1057; neighbours 12 O at 2.70–2.74 Å
Na ×2 at 0.2910 0.4728 0.0543; neighbours 12 O at 2.70–2.75 Å
Na ×1 at 0.5000 0.0000 0.0000; neighbours 12 O at 2.70–2.73 Å
W ×2 at 0.1597 0.8934 0.7109; neighbours 6 O at 1.92–1.94 Å
W ×2 at 0.3694 0.4220 0.6582; neighbours 6 O at 1.92–1.94 Å
W ×2 at 0.5784 0.9461 0.6059; neighbours 6 O at 1.92–1.94 Å
W ×2 at 0.7882 0.4749 0.5534; neighbours 6 O at 1.92–1.94 Å
W ×1 at 0.0000 0.0000 0.5000; neighbours 6 O at 1.93 Å
W ×2 at 0.0543 0.6303 0.2372; neighbours 6 O at 1.92–1.94 Å
W ×2 at 0.2640 0.1588 0.1848; neighbours 6 O at 1.92–1.94 Å
W ×2 at 0.4731 0.6830 0.1323; neighbours 6 O at 1.92–1.94 Å
W ×2 at 0.6824 0.2119 0.0799; neighbours 6 O at 1.92–1.94 Å
W ×2 at 0.8946 0.7372 0.0264; neighbours 6 O at 1.93 Å
O ×2 at 0.1579 0.3948 0.7105; neighbours 2 W at 1.94 Å, 4 Na at 2.72–2.74 Å
O ×2 at 0.0528 0.1315 0.7368; neighbours 2 W at 1.94 Å, 4 Na at 2.72 Å
O ×2 at 0.3666 0.9236 0.6572; neighbours 2 W at 1.92 Å, 3 Na at 2.70 Å
O ×2 at 0.2603 0.6581 0.6838; neighbours 2 W at 1.92 Å, 3 Na at 2.70–2.72 Å
O ×2 at 0.5791 0.4459 0.6040; neighbours 2 W at 1.92 Å, 3 Na at 2.71 Å
O ×2 at 0.4737 0.1841 0.6317; neighbours 2 W at 1.94 Å, 4 Na at 2.72–2.75 Å
O ×2 at 0.6588 0.8972 0.7102; neighbours 2 W at 1.92 Å, 3 Na at 2.71 Å
O ×2 at 0.7896 0.9737 0.5526; neighbours 2 W at 1.93–1.94 Å, 4 Na at 2.73–2.75 Å
O ×2 at 0.6853 0.7115 0.5775; neighbours 2 W at 1.92 Å, 3 Na at 2.70 Å
O ×2 at 0.8712 0.4192 0.6570; neighbours 2 W at 1.92 Å, 3 Na at 2.70 Å
O ×1 at 0.0000 0.5000 0.5000; neighbours 2 W at 1.94 Å, 4 Na at 2.73 Å
O ×2 at 0.8948 0.2367 0.5263; neighbours 2 W at 1.93 Å, 4 Na at 2.73–2.75 Å
O ×2 at 0.0789 0.9474 0.6052; neighbours 2 W at 1.93–1.94 Å, 4 Na at 2.73–2.75 Å
O ×2 at 0.2896 0.4735 0.5526; neighbours 2 W at 1.94 Å, 4 Na at 2.72–2.74 Å
O ×1 at 0.5000 0.0000 0.5000; neighbours 2 W at 1.94 Å, 4 Na at 2.73 Å
O ×2 at 0.0526 0.1316 0.2368; neighbours 2 W at 1.94 Å, 4 Na at 2.72–2.75 Å
O ×2 at 0.2611 0.6606 0.1835; neighbours 2 W at 1.92 Å, 3 Na at 2.70 Å
O ×2 at 0.1550 0.3949 0.2102; neighbours 2 W at 1.92 Å, 3 Na at 2.71 Å
O ×2 at 0.4736 0.1828 0.1304; neighbours 2 W at 1.92 Å, 3 Na at 2.70–2.72 Å
O ×2 at 0.3683 0.9211 0.1580; neighbours 2 W at 1.94 Å, 4 Na at 2.72 Å
O ×2 at 0.5534 0.6341 0.2367; neighbours 2 W at 1.92 Å, 3 Na at 2.70 Å
O ×2 at 0.6843 0.7106 0.0789; neighbours 2 W at 1.93 Å, 4 Na at 2.73–2.75 Å
O ×2 at 0.5799 0.4483 0.1039; neighbours 2 W at 1.92 Å, 3 Na at 2.70–2.73 Å
O ×2 at 0.7660 0.1562 0.1834; neighbours 2 W at 1.92 Å, 3 Na at 2.71 Å
O ×2 at 0.8948 0.2370 0.0263; neighbours 2 W at 1.93–1.94 Å, 4 Na at 2.73 Å
O ×2 at 0.7893 0.9738 0.0527; neighbours 2 W at 1.93–1.94 Å, 4 Na at 2.73 Å
O ×2 at 0.9736 0.6842 0.1315; neighbours 2 W at 1.93–1.94 Å, 4 Na at 2.73–2.75 Å
O ×1 at 0.0000 0.5000 0.0000; neighbours 2 W at 1.93 Å, 4 Na at 2.75 Å
O ×2 at 0.1841 0.2105 0.0789; neighbours 2 W at 1.93–1.94 Å, 4 Na at 2.72–2.75 Å
O ×2 at 0.3948 0.7366 0.0263; neighbours 2 W at 1.94 Å, 4 Na at 2.72 Å
Volume 1090.5 Å³ per formula unit, formation energy -4815 kcal/mol